# Relaxed crystal structures (calculated, machine-learned potential, ±1.2 kcal/mol per atom)

### Ca3Al2Si2O12
Space group I4_1/acd (No. 142), 152 atoms in the conventional cell, origin choice 2
Cell: a = 12.252 Å, c = 11.671 Å
Ca ×8 at 0.0000 0.2500 0.1250
Ca ×16 at 0.1376 0.5000 0.2500
Al ×16 at 0.0000 0.5000 0.0000
Si ×16 at 0.3848 0.5000 0.2500
O ×32 at 0.5597 0.3640 0.5134
O ×32 at 0.0297 0.5412 0.8507
O ×32 at 0.8466 0.5539 0.5475
Volume 219.0 Å³ per formula unit, formation energy -1218 kcal/mol

### Mg6NbSn
Space group Amm2 (No. 38), 16 atoms in the conventional cell
Cell: a = 4.953 Å, b = 6.297 Å, c = 10.747 Å
Mg ×4 at 0.0000 0.2557 0.0845
Mg ×2 at 0.0000 0.5000 0.8325
Mg ×4 at 0.5000 0.2546 0.9198
Mg ×2 at 0.5000 0.5000 0.6652
Nb ×2 at 0.5000 0.5000 0.1683
Sn ×2 at 0.0000 0.5000 0.3253
Volume 167.6 Å³ per formula unit, formation energy 12 kcal/mol

### Er2MnGe4
Space group Amm2 (No. 38), 14 atoms in the conventional cell
Cell: a = 4.112 Å, b = 4.191 Å, c = 15.385 Å
Er ×2 at 0.0000 0.5000 0.3980
Er ×2 at 0.5000 0.0000 0.1031
Mn ×2 at 0.0000 0.5000 0.1952
Ge ×2 at 0.0000 0.5000 0.0434
Ge ×2 at 0.5000 0.0000 0.4330
Ge ×2 at 0.0000 0.0000 0.2616
Ge ×2 at 0.5000 0.5000 0.2608
Volume 132.6 Å³ per formula unit, formation energy -96 kcal/mol

### CsHoO2
Space group P6_3/mmc (No. 194), 8 atoms in the conventional cell
Cell: a = 3.511 Å, c = 13.548 Å
Cs ×2 at 0.3333 0.6667 0.7500
Ho ×2 at 0.0000 0.0000 0.0000
O ×4 at 0.3333 0.6667 0.4178
Volume 72.3 Å³ per formula unit, formation energy -275 kcal/mol

### PdGa2Br8
Space group C2/m (No. 12), 22 atoms in the conventional cell
Cell: a = 12.477 Å, b = 7.746 Å, c = 7.100 Å, β = 94.46 °
Ga ×4 at 0.2864 0.5000 0.6698
Pd ×2 at 0.5000 0.5000 0.0000
Br ×8 at 0.1185 0.2209 0.1454
Br ×4 at 0.8927 0.5000 0.2992
Br ×4 at 0.3362 0.5000 0.3671
Volume 342.1 Å³ per formula unit, formation energy -206 kcal/mol

### VCr2Te4
Space group C2/m (No. 12), 14 atoms in the conventional cell
Cell: a = 13.886 Å, b = 3.929 Å, c = 6.891 Å, β = 119.07 °
V ×2 at 0.0000 0.0000 0.0000
Cr ×4 at 0.2474 0.5000 0.7297
Te ×4 at 0.3794 0.5000 0.5419
Te ×4 at 0.1309 0.5000 0.9616
Volume 164.3 Å³ per formula unit, formation energy -62 kcal/mol

### CdRe2H8C2N4S2O8
Space group P2_1/c (No. 14), 54 atoms in the conventional cell
Cell: a = 5.885 Å, b = 11.210 Å, c = 10.318 Å, β = 94.55 °
Cd ×2 at 0.0000 0.0000 0.0000
Re ×4 at 0.4830 0.7769 0.9358
H ×4 at 0.6204 0.0388 0.3567
H ×4 at 0.6953 0.9162 0.2649
H ×4 at 0.9004 0.1885 0.4065
H ×4 at 0.1679 0.1680 0.3497
C ×4 at 0.9477 0.0350 0.3042
S ×4 at 0.1484 0.9527 0.2275
N ×4 at 0.7370 0.9956 0.3064
N ×4 at 0.0108 0.1362 0.3624
O ×4 at 0.2047 0.8291 0.9399
O ×4 at 0.6708 0.8734 0.0211
O ×4 at 0.5577 0.7615 0.7785
O ×4 at 0.4997 0.6397 0.0106
Volume 339.3 Å³ per formula unit, formation energy -485 kcal/mol

### Na2TlCrF6
Space group Fm-3m (No. 225), 40 atoms in the conventional cell
Cell: a = 8.864 Å
Na ×8 at 0.7500 0.2500 0.7500
Tl ×4 at 0.5000 0.0000 0.0000
Cr ×4 at 0.5000 0.5000 0.0000
F ×24 at 0.5000 0.0000 0.7139
Volume 174.1 Å³ per formula unit, formation energy -589 kcal/mol